# Lowest-energy products of mixtures of solids, 0 K (computed, machine-learned potential)

2 EuCl3 + Mg = 2 EuCl2 + MgCl2   -4.54 ± 0.18 eV
3 SnCl2 + 2 Y = 3 Sn + 2 YCl3   -10.72 ± 0.2 eV

EuCl2 + WCl4: no products of lower energy found

PuF4 + XeF2: no products of lower energy found

CuTe + Ba -> Cu + BaTe
Formation energies (kcal/mol): CuTe -6; Ba 0; Cu 0; BaTe -97.
ΔE = 1×(0) + 1×(-97) − 1×(-6) − 1×(0) = -91 ± 3 kcal/mol

9 CuS + 9 Co -> 7 Cu + Co9S8 + Cu2S
Formation energies (kcal/mol): CuS -12.97; Co 0.00; Cu 0.00; Co9S8 -204.30; Cu2S -19.21.
ΔE = 7×(0.00) + 1×(-204.30) + 1×(-19.21) − 9×(-12.97) − 9×(0.00) ≈ -107 ± 20 kcal/mol

AgBr + NiBr2: no products of lower energy found

4 Nd2Se3 + 6 Hf -> 3 Hf2Se + Nd3Se4 + 5 NdSe
Formation energies (kcal/mol): Nd2Se3 -254.29; Hf 0.00; Hf2Se -69.58; Nd3Se4 -359.37; NdSe -99.69.
ΔE = 3×(-69.58) + 1×(-359.37) + 5×(-99.69) − 4×(-254.29) − 6×(0.00) ≈ -49 ± 20 kcal/mol

Ag2S + Ga2S3 -> 2 AgGaS2
Formation energies (kcal/mol): Ag2S -7; Ga2S3 -100; AgGaS2 -61.
ΔE = 2×(-61) − 1×(-7) − 1×(-100) = -15 ± 4 kcal/mol

3 MoO2 + 4 Tm -> 3 Mo + 2 Tm2O3
Formation energies (kcal/mol): MoO2 -140.5; Tm 0.0; Mo 0.0; Tm2O3 -454.3.
ΔE = 3×(0.0) + 2×(-454.3) − 3×(-140.5) − 4×(0.0) ≈ -487 ± 6 kcal/mol

# Chlorides of Eu (±0.03 eV per atom of the compound)

compound  Cl per Eu  formation energy per Eu (eV)  formation energy per Cl (eV)
EuCl2     2.00       -8.56                         -4.28
EuCl3     3.00       -9.62                         -3.21

2 EuCl2 + Cl2 → 2 EuCl3: -2.13 ± 0.16 eV, or -1.07 per Cl

# Lowest-energy products of mixtures of solids, 0 K

EuCl3 + Pt: no products of lower energy found
SrTe + Mo: no products of lower energy found
DyCl3 + Ta: no products of lower energy found
Y2S3 + U = US + 2 YS   -12 ± 12 kcal/mol
Cr2S3 + Ir2S3: no products of lower energy found
ThI4 + Pd: no products of lower energy found
BaBr2 + Hg: no products of lower energy found
HoF3 + SiF4: no products of lower energy found
AlBr3 + BBr3: no products of lower energy found
BeS + CaS: no products of lower energy found

EuCl3 + MoCl6: no products of lower energy found
RuTe2 + Cu: no products of lower energy found

# Bond lengths by coordination number

| bond | neighbours | average length, median (Å) | average length, middle 80% (Å) | crystals | example |
| --- | --- | --- | --- | --- | --- |
| Eu–Cl | 6 | 2.65 | 2.64–2.80 | 27 | Rb2LiEuCl6 |
| Eu–Cl | 7 | 2.75 | 2.71–2.93 | 9 | Na2EuCl5 |
| Eu–Cl | 8 | 3.00 | 2.97–3.00 | 5 | TlEu2Cl5 |